## Crystal structures (computed, ±0.05 eV per atom)

### Mo2H13CN3O13
Space group P-1 (No. 2), 128 atoms in the conventional cell
Cell: a = 6.070 Å, b = 11.495 Å, c = 16.788 Å, α = 89.27 °, β = 89.97 °, γ = 89.97 °
Mo: neighbours 7 O at 1.69–2.36 Å
H: neighbours 0 to 1 N at 1.02–1.04 Å, 0 to 1 C at 1.10 Å
C: neighbours 1 H at 1.10 Å, 2 O at 1.25 Å
N: neighbours 4 H at 1.02–1.04 Å
O: neighbours 0 to 1 O at 1.47 Å, 1 to 2 Mo at 1.69–2.36 Å, 0 to 1 C at 1.25 Å
Volume 292.8 Å³ per formula unit, formation energy -27.29 eV per formula unit

### Cs2HgPdCl6
Space group I4/mmm (No. 139), 20 atoms in the conventional cell
Cell: a = 7.377 Å, c = 10.688 Å
Cs ×4; neighbours 12 Cl at 3.71–3.75 Å
Hg ×2; neighbours 6 Cl at 2.31–2.91 Å
Pd ×2; neighbours 4 Cl at 2.31 Å
Cl ×4; neighbours 1 Hg at 2.31 Å, 4 Cs at 3.71 Å
Cl ×8; neighbours 1 Pd at 2.31 Å, 1 Hg at 2.91 Å, 4 Cs at 3.75 Å
Volume 290.8 Å³ per formula unit, formation energy -14.18 eV per formula unit
Same arrangement of atoms: Rb2HgAuF6


## Crystal structures (±0.7 kcal/mol per atom)

LiFe8B8O24
Space group P1 (No. 1), 41 atoms in the conventional cell
Cell: a = 5.198 Å, b = 8.882 Å, c = 9.996 Å, α = 91.05 °, β = 90.92 °, γ = 90.46 °
Li ×1 at 0.3469 0.9969 0.1466; neighbours 4 O at 1.90–2.22 Å
Fe ×1 at 0.1600 0.8342 0.8834; neighbours 5 O at 1.84–2.09 Å
Fe ×1 at 0.8414 0.8375 0.6347; neighbours 5 O at 1.82–2.05 Å
Fe ×1 at 0.3389 0.6564 0.1308; neighbours 5 O at 1.81–2.02 Å
Fe ×1 at 0.6628 0.6658 0.3812; neighbours 5 O at 1.81–2.05 Å
Fe ×1 at 0.3399 0.3350 0.6243; neighbours 5 O at 1.84–2.01 Å
Fe ×1 at 0.1416 0.1707 0.3707; neighbours 5 O at 1.88–2.03 Å
Fe ×1 at 0.6641 0.3338 0.8724; neighbours 5 O at 1.84–2.07 Å
Fe ×1 at 0.8366 0.1621 0.1189; neighbours 5 O at 1.93–2.12 Å
B ×1 at 0.1631 0.8294 0.3723; neighbours 3 O at 1.35–1.39 Å
B ×1 at 0.3336 0.6735 0.6320; neighbours 3 O at 1.33–1.40 Å
B ×1 at 0.8260 0.8267 0.1307; neighbours 3 O at 1.34–1.41 Å
B ×1 at 0.6635 0.6711 0.8803; neighbours 3 O at 1.33–1.40 Å
B ×1 at 0.3358 0.3280 0.1228; neighbours 3 O at 1.35–1.40 Å
B ×1 at 0.6583 0.3312 0.3770; neighbours 3 O at 1.34–1.39 Å
B ×1 at 0.1716 0.1661 0.8770; neighbours 3 O at 1.36–1.38 Å
B ×1 at 0.8335 0.1721 0.6253; neighbours 3 O at 1.34–1.39 Å
O ×1 at 0.2381 0.9696 0.3407; neighbours 1 B at 1.35 Å, 1 Fe at 1.88 Å, 1 Li at 2.05 Å
O ×1 at 0.0800 0.8113 0.0858; neighbours 1 B at 1.41 Å, 2 Fe at 1.98–2.09 Å, 1 Li at 2.22 Å
O ×1 at 0.7039 0.9585 0.1252; neighbours 1 B at 1.34 Å, 1 Li at 1.90 Å, 1 Fe at 1.93 Å
O ×1 at 0.2004 0.7953 0.6872; neighbours 1 B at 1.40 Å, 2 Fe at 1.97–2.00 Å
O ×1 at 0.3039 0.7064 0.3281; neighbours 1 B at 1.39 Å, 2 Fe at 1.97–2.02 Å
O ×1 at 0.7976 0.7959 0.8340; neighbours 1 B at 1.40 Å, 2 Fe at 1.97–2.05 Å
O ×1 at 0.9387 0.8019 0.4407; neighbours 1 B at 1.38 Å, 2 Fe at 1.95–2.03 Å
O ×1 at 0.4257 0.6974 0.9394; neighbours 1 B at 1.40 Å, 2 Fe at 1.93–2.01 Å
O ×1 at 0.2437 0.5329 0.6379; neighbours 1 B at 1.33 Å, 1 Fe at 1.84 Å
O ×1 at 0.5665 0.7066 0.5725; neighbours 1 B at 1.39 Å, 2 Fe at 1.92–2.01 Å
O ×1 at 0.7054 0.6996 0.1807; neighbours 1 B at 1.39 Å, 2 Fe at 1.99–2.05 Å
O ×1 at 0.2228 0.4634 0.1344; neighbours 1 B at 1.35 Å, 1 Fe at 1.81 Å
O ×1 at 0.7599 0.5333 0.8691; neighbours 1 B at 1.33 Å, 1 Fe at 1.84 Å
O ×1 at 0.3101 0.2789 0.8164; neighbours 1 B at 1.38 Å, 2 Fe at 1.97–2.00 Å
O ×1 at 0.4171 0.3046 0.4298; neighbours 1 B at 1.39 Å, 2 Fe at 1.93–2.01 Å
O ×1 at 0.7595 0.4705 0.3782; neighbours 1 B at 1.34 Å, 1 Fe at 1.81 Å
O ×1 at 0.5668 0.3088 0.0611; neighbours 1 B at 1.37 Å, 2 Fe at 1.98–2.01 Å
O ×1 at 0.0717 0.1930 0.5669; neighbours 1 B at 1.39 Å, 2 Fe at 1.94–2.01 Å
O ×1 at 0.2173 0.2006 0.1744; neighbours 1 B at 1.40 Å, 1 Li at 1.95 Å, 2 Fe at 2.03–2.07 Å
O ×1 at 0.7037 0.2988 0.6690; neighbours 1 B at 1.38 Å, 2 Fe at 1.97–2.07 Å
O ×1 at 0.7915 0.2105 0.3254; neighbours 1 B at 1.38 Å, 2 Fe at 1.91–2.12 Å
O ×1 at 0.2756 0.0295 0.9021; neighbours 1 B at 1.36 Å, 1 Fe at 1.84 Å
O ×1 at 0.9274 0.1959 0.9187; neighbours 1 B at 1.37 Å, 2 Fe at 1.90–2.09 Å
O ×1 at 0.7366 0.0329 0.6389; neighbours 1 B at 1.34 Å, 1 Fe at 1.82 Å
Volume 461.3 Å³ per formula unit, formation energy −1998 kcal/mol

S
Space group C2 (No. 5), 16 atoms in the conventional cell
Cell: a = 8.956 Å, b = 9.885 Å, c = 5.157 Å, β = 124.82 °
S ×4 at 0.4521 0.8011 0.1284; neighbours 2 S at 1.95–2.26 Å
S ×4 at 0.7612 0.0345 0.4364; neighbours 2 S at 1.95–2.26 Å
S ×4 at 0.5474 0.1986 0.2242; neighbours 2 S at 1.96–2.26 Å
S ×4 at 0.2379 0.9651 0.9164; neighbours 2 S at 1.95–2.26 Å
Volume 23.4 Å³ per formula unit, formation energy 1 kcal/mol

Na3ZnNb5Si6S3O36
Space group Cc (No. 9), 216 atoms in the conventional cell
Cell: a = 15.006 Å, b = 8.712 Å, c = 22.390 Å, β = 90.89 °
Na ×4 at 0.5817 0.4182 0.5111; neighbours 5 O at 2.38–2.54 Å
Na ×4 at 0.6662 0.0128 0.8301; neighbours 6 O at 2.25–2.81 Å
Na ×4 at 0.3188 0.9496 0.1623; neighbours 7 O at 2.31–2.86 Å
Nb ×4 at 0.4915 0.4880 0.3602; neighbours 6 O at 1.86–2.12 Å
Nb ×4 at 0.4961 0.4880 0.6415; neighbours 6 O at 1.85–2.20 Å
Nb ×4 at 0.6611 0.0112 0.9795; neighbours 6 O at 1.88–2.15 Å
Nb ×4 at 0.3356 0.0076 0.0165; neighbours 6 O at 1.86–2.15 Å
Nb ×4 at 0.3332 0.9796 0.3096; neighbours 6 O at 1.85–2.18 Å
Zn ×4 at 0.6679 0.9578 0.6884; neighbours 5 O at 1.91–2.23 Å
Si ×4 at 0.8478 0.1307 0.2502; neighbours 4 O at 1.57–1.65 Å
Si ×4 at 0.6712 0.7045 0.5899; neighbours 4 O at 1.56–1.64 Å
Si ×4 at 0.5299 0.1218 0.5881; neighbours 4 O at 1.55–1.70 Å
Si ×4 at 0.4735 0.1585 0.9171; neighbours 4 O at 1.59–1.64 Å
Si ×4 at 0.3250 0.7300 0.9119; neighbours 4 O at 1.60–1.63 Å
Si ×4 at 0.1913 0.1687 0.9123; neighbours 4 O at 1.60–1.63 Å
S ×4 at 0.1400 0.1223 0.2542; neighbours 4 O at 1.43–1.49 Å
S ×4 at 0.4917 0.2055 0.2501; neighbours 4 O at 1.44–1.49 Å
S ×4 at 0.8104 0.1379 0.5826; neighbours 4 O at 1.42–1.50 Å
O ×4 at 0.0977 0.0310 0.3010; neighbours 1 S at 1.47 Å, 1 Nb at 2.12 Å
O ×4 at 0.4774 0.2968 0.3043; neighbours 1 S at 1.47 Å, 1 Nb at 2.09 Å
O ×4 at 0.4145 0.5876 0.3064; neighbours 1 Si at 1.64 Å, 1 Nb at 1.87 Å
O ×4 at 0.9083 0.9140 0.6916; neighbours 1 Si at 1.65 Å, 1 Nb at 1.86 Å
O ×4 at 0.4929 0.6960 0.6968; neighbours 1 S at 1.47 Å, 1 Nb at 2.20 Å
O ×4 at 0.0962 0.9166 0.6959; neighbours 1 S at 1.49 Å, 1 Nb at 2.02 Å
O ×4 at 0.7629 0.0946 0.6345; neighbours 1 S at 1.42 Å, 1 Zn at 2.23 Å
O ×4 at 0.7031 0.7651 0.6525; neighbours 1 Si at 1.56 Å, 1 Zn at 1.94 Å, 1 Na at 2.56 Å
O ×4 at 0.5708 0.0529 0.6463; neighbours 1 Si at 1.55 Å, 1 Zn at 1.91 Å
O ×4 at 0.5940 0.8690 0.0292; neighbours 1 Si at 1.65 Å, 1 Nb at 1.95 Å, 1 Na at 2.54 Å
O ×4 at 0.6508 0.1678 0.0375; neighbours 1 Si at 1.64 Å, 1 Nb at 1.89 Å
O ×4 at 0.7788 0.9338 0.0269; neighbours 1 S at 1.47 Å, 1 Nb at 2.15 Å
O ×4 at 0.4039 0.1548 0.9701; neighbours 1 Si at 1.59 Å, 1 Nb at 1.95 Å
O ×4 at 0.3576 0.8449 0.9648; neighbours 1 Si at 1.62 Å, 1 Nb at 1.86 Å
O ×4 at 0.2283 0.0789 0.9702; neighbours 1 Si at 1.61 Å, 1 Nb at 2.00 Å, 1 Na at 2.40 Å
O ×4 at 0.2488 0.8744 0.3532; neighbours 1 Si at 1.63 Å, 1 Nb at 1.85 Å
O ×4 at 0.3154 0.1715 0.3510; neighbours 1 Si at 1.62 Å, 1 Nb at 1.93 Å
O ×4 at 0.4305 0.9155 0.3561; neighbours 1 Si at 1.64 Å, 1 Nb at 1.87 Å
O ×4 at 0.5884 0.3845 0.4034; neighbours 1 Si at 1.62 Å, 1 Nb at 1.95 Å, 1 Na at 2.43 Å
O ×4 at 0.4040 0.3968 0.4062; neighbours 1 Si at 1.63 Å, 1 Nb at 1.86 Å
O ×4 at 0.5076 0.6678 0.4057; neighbours 1 Si at 1.62 Å, 1 Nb at 1.88 Å
O ×4 at 0.9067 0.0911 0.5876; neighbours 1 S at 1.50 Å, 1 Nb at 2.00 Å
O ×4 at 0.5831 0.5931 0.5930; neighbours 1 Si at 1.64 Å, 1 Nb at 1.94 Å, 1 Na at 2.38 Å
O ×4 at 0.5057 0.3107 0.5965; neighbours 1 Si at 1.70 Å, 1 Nb at 1.85 Å, 1 Na at 2.43 Å
O ×4 at 0.7565 0.9555 0.7540; neighbours 1 Si at 1.57 Å, 1 Zn at 1.97 Å, 1 Na at 2.25 Å
O ×4 at 0.5737 0.8799 0.7574; neighbours 1 S at 1.44 Å, 1 Zn at 2.22 Å, 1 Na at 2.42 Å
O ×4 at 0.6356 0.2171 0.7659; neighbours 1 S at 1.43 Å, 1 Na at 2.33 Å
O ×4 at 0.5609 0.0570 0.9313; neighbours 1 Si at 1.61 Å, 1 Nb at 1.88 Å, 1 Na at 2.81 Å
O ×4 at 0.7348 0.1447 0.9289; neighbours 1 Si at 1.60 Å, 1 Nb at 1.98 Å, 1 Na at 2.68 Å
O ×4 at 0.6940 0.8511 0.9216; neighbours 1 Si at 1.60 Å, 1 Nb at 1.97 Å, 1 Na at 2.52 Å
O ×4 at 0.4336 0.9544 0.0691; neighbours 1 Si at 1.64 Å, 1 Nb at 1.93 Å, 1 Na at 2.73 Å
O ×4 at 0.2516 0.9056 0.0656; neighbours 1 Si at 1.64 Å, 1 Nb at 1.91 Å, 1 Na at 2.41 Å
O ×4 at 0.3099 0.1937 0.0769; neighbours 1 S at 1.47 Å, 1 Nb at 2.15 Å, 1 Na at 2.86 Å
O ×4 at 0.2325 0.0647 0.2479; neighbours 1 S at 1.48 Å, 1 Nb at 2.16 Å, 1 Na at 2.54 Å
O ×4 at 0.4137 0.1005 0.2445; neighbours 1 S at 1.49 Å, 1 Nb at 2.18 Å, 1 Na at 2.66 Å
O ×4 at 0.3432 0.8190 0.2508; neighbours 1 Si at 1.64 Å, 1 Nb at 1.93 Å, 1 Na at 2.31 Å
Volume 731.7 Å³ per formula unit, formation energy −3174 kcal/mol

MnCrSeS
Space group R3m (No. 160), 12 atoms in the conventional cell
Cell: a = 3.705 Å, c = 18.163 Å
Mn ×3 at 0.3333 0.6667 0.1714; neighbours 3 S at 2.59 Å, 3 Se at 2.70 Å
Cr ×3 at 0.6667 0.3333 0.3293; neighbours 3 S at 2.56 Å, 3 Se at 2.64 Å
Se ×3 at 0.6667 0.3333 0.0811; neighbours 3 Cr at 2.64 Å, 3 Mn at 2.70 Å
S ×3 at 0.0000 0.0000 0.2517; neighbours 3 Cr at 2.56 Å, 3 Mn at 2.59 Å
Volume 72.0 Å³ per formula unit, formation energy −75 kcal/mol
Same arrangement of atoms: SmThCN, HfNbCN, HfTiCN, MnFeSeS